## Relaxed crystal structures (calculated, from a machine-learned potential, ±5 kJ/mol per atom)

### Pb2PIO4
Space group P2_1/c (No. 14), 32 atoms in the conventional cell
Cell: a = 8.984 Å, b = 8.687 Å, c = 8.543 Å, β = 111.05 °
P ×4 at 0.4604 0.9509 0.2699; neighbours 4 O at 1.52–1.55 Å
Pb ×4 at 0.6551 0.7015 0.5467; neighbours 7 O at 2.40–2.97 Å, 2 I at 3.64–3.70 Å
Pb ×4 at 0.2263 0.6750 0.0257; neighbours 4 O at 2.38–3.00 Å, 3 I at 3.22–3.46 Å
I ×4 at 0.0004 0.0550 0.2445; neighbours 5 Pb at 3.22–3.70 Å
O ×4 at 0.6438 0.9388 0.3595; neighbours 1 P at 1.55 Å, 3 Pb at 2.39–2.97 Å
O ×4 at 0.5933 0.8831 0.7266; neighbours 1 P at 1.52 Å, 2 Pb at 2.40–2.69 Å
O ×4 at 0.6140 0.3333 0.1444; neighbours 1 P at 1.54 Å, 3 Pb at 2.38–3.00 Å
O ×4 at 0.4176 0.5968 0.5846; neighbours 1 P at 1.55 Å, 3 Pb at 2.45–2.81 Å
Volume 155.6 Å³ per formula unit, formation energy -1390 kJ/mol

### ZnEu2NbO6
Space group Fm-3m (No. 225), 40 atoms in the conventional cell
Cell: a = 7.904 Å
Eu ×8 at 0.2500 0.2500 0.7500; neighbours 12 O at 2.79 Å
Nb ×4 at 0.5000 0.0000 0.0000; neighbours 6 O at 1.95 Å
Zn ×4 at 0.5000 0.0000 0.5000; neighbours 6 O at 2.01 Å
O ×24 at 0.7461 0.0000 0.0000; neighbours 1 Nb at 1.95 Å, 1 Zn at 2.01 Å, 4 Eu at 2.79 Å
Volume 123.5 Å³ per formula unit, formation energy -2740 kJ/mol

### MgSO5
Space group P-1 (No. 2), 14 atoms in the conventional cell
Cell: a = 4.933 Å, b = 5.096 Å, c = 7.371 Å, α = 72.60 °, β = 77.81 °, γ = 82.73 °
Mg ×1 at 0.0000 0.0000 0.5000; neighbours 6 O at 1.98–2.33 Å
Mg ×1 at 0.5000 0.5000 0.0000; neighbours 6 O at 1.98–2.30 Å
S ×2 at 0.8995 0.6343 0.2450; neighbours 4 O at 1.46 Å
O ×2 at 0.7657 0.6899 0.0769; neighbours 1 S at 1.46 Å, 1 Mg at 1.98 Å
O ×2 at 0.8052 0.8537 0.3416; neighbours 1 S at 1.48 Å, 1 Mg at 2.00 Å
O ×2 at 0.8257 0.3661 0.3792; neighbours 1 S at 1.46 Å, 1 Mg at 1.98 Å
O ×2 at 0.2034 0.6387 0.1834; neighbours 1 S at 1.47 Å, 1 Mg at 1.99 Å
O ×2 at 0.3919 0.1263 0.2624; neighbours 2 Mg at 2.30–2.33 Å
Volume 86.2 Å³ per formula unit, formation energy -1016 kJ/mol

### Na2MgSm2Ti2O8
Space group I4/mmm (No. 139), 30 atoms in the conventional cell
Cell: a = 3.666 Å, c = 30.083 Å
Na ×4 at 0.0000 0.0000 0.2851; neighbours 9 O at 2.29–3.05 Å
Sm ×4 at 0.5000 0.5000 0.0811; neighbours 8 O at 2.43–2.64 Å
Mg ×2 at 0.0000 0.0000 0.0000; neighbours 2 O at 1.96 Å
Ti ×4 at 0.0000 0.0000 0.1509; neighbours 6 O at 1.75–2.58 Å
O ×4 at 0.5000 0.5000 0.4348; neighbours 1 Mg at 1.96 Å, 1 Ti at 2.58 Å, 4 Sm at 2.64 Å
O ×4 at 0.5000 0.5000 0.2909; neighbours 1 Ti at 1.75 Å, 5 Na at 2.29–2.60 Å
O ×8 at 0.5000 0.0000 0.1340; neighbours 2 Ti at 1.90 Å, 2 Sm at 2.43 Å, 2 Na at 3.05 Å
Volume 202.2 Å³ per formula unit, formation energy -4275 kJ/mol

### ZrGeP2SO12
Space group P1 (No. 1), 102 atoms in the conventional cell
Cell: a = 8.230 Å, b = 8.247 Å, c = 22.314 Å, α = 90.13 °, β = 90.17 °, γ = 119.68 °
Zr: neighbours 6 O at 1.98–2.19 Å
Ge: neighbours 6 O at 1.79–1.98 Å
P: neighbours 4 O at 1.51–1.54 Å
S: neighbours 4 O at 1.45–1.48 Å
O: neighbours 0 to 1 P at 1.51–1.54 Å, 0 to 1 Zr at 1.98–2.19 Å, 0 to 1 S at 1.45–1.48 Å, 0 to 1 Ge at 1.79–1.98 Å
Volume 219.3 Å³ per formula unit, formation energy -3947 kJ/mol

### Na2O
Space group P4_2/mnm (No. 136), 6 atoms in the conventional cell
Cell: a = 5.183 Å, c = 3.642 Å
Na ×4 at 0.1896 0.8104 0.5000; neighbours 3 O at 2.28–2.29 Å
O ×2 at 0.0000 0.0000 0.0000; neighbours 6 Na at 2.28–2.29 Å
Volume 48.9 Å³ per formula unit, formation energy -395 kJ/mol

### BaGaTiNbO6
Space group F-43m (No. 216), 40 atoms in the conventional cell
Cell: a = 7.950 Å
Ba ×4 at 0.5000 0.5000 0.5000; neighbours 12 O at 2.81 Å
Ti ×4 at 0.2500 0.2500 0.7500; neighbours 6 O at 1.98 Å
Nb ×4 at 0.7500 0.2500 0.7500; neighbours 6 O at 2.00 Å
Ga ×4 at 0.0000 0.0000 0.0000
O ×24 at 0.0010 0.2500 0.7500; neighbours 1 Ti at 1.98 Å, 1 Nb at 2.00 Å, 2 Ba at 2.81 Å
Volume 125.6 Å³ per formula unit, formation energy -2693 kJ/mol

### YbNiGa2
Space group Cmcm (No. 63), 16 atoms in the conventional cell
Cell: a = 4.051 Å, b = 9.956 Å, c = 6.710 Å
Yb ×4 at 0.0000 0.4335 0.7500; neighbours 5 Ni at 2.79–3.66 Å, 10 Ga at 2.99–3.22 Å, 4 Yb at 3.61–4.05 Å
Ga ×8 at 0.0000 0.1480 0.9462; neighbours 3 Ni at 2.46–2.50 Å, 4 Ga at 2.63–3.03 Å, 5 Yb at 2.99–3.22 Å
Ni ×4 at 0.5000 0.2134 0.7500; neighbours 6 Ga at 2.46–2.50 Å, 5 Yb at 2.79–3.66 Å
Volume 67.6 Å³ per formula unit, formation energy -225 kJ/mol